Crystal structures of CaSnF6 (computed, machine-learned potential, ±7 meV/atom)

1) Fm-3m, 147.2 Å³ per formula unit, energy above the lowest 1 meV/atom; a = 8.381 Å
   Ca (0.000, 0.500, 0.000): 6 F at 2.24 Å
   Sn (0.000, 0.000, 0.000): 6 F at 1.95 Å
   F (0.000, 0.233, 0.000): 1 Sn at 1.95 Å, 1 Ca at 2.24 Å
2) R-3, 139.6 Å³ per formula unit, energy above the lowest 0 meV/atom; a = 5.762 Å, c = 14.561 Å
   Ca (0.667, 0.333, 0.333): 6 F at 2.24 Å
   Sn (0.333, 0.667, 0.167): 6 F at 1.95 Å
   F (0.110, 0.752, 0.089): 1 Sn at 1.95 Å, 1 Ca at 2.24 Å

Crystal structures of CaSnO3 (±3 kJ/mol)

a) P1, 64.5 Å³ per formula unit, relative energy 75.9 kJ/mol
   Ca: 8 O at 2.49–2.91 Å
   Sn: 6 O at 1.98–2.07 Å
   O: 2 Sn at 2.00 Å, 2 Ca at 2.50–2.52 Å
   O: 2 Sn at 1.98–2.07 Å, 4 Ca at 2.78–2.91 Å
   O: 2 Sn at 2.00 Å, 2 Ca at 2.49–2.54 Å
b) R-3, 65.9 Å³ per formula unit, relative energy 8.3 kJ/mol
   Ca: 6 O at 2.28–2.44 Å
   Sn: 6 O at 2.04–2.11 Å
   O: 2 Sn at 2.04–2.11 Å, 2 Ca at 2.28–2.44 Å
c) Pnma, 60.8 Å³ per formula unit, relative energy 0.0 kJ/mol
   Ca: 8 O at 2.32–2.78 Å
   Sn: 6 O at 2.05 Å
   O: 2 Sn at 2.05 Å, 3 Ca at 2.34–2.78 Å
   O: 2 Sn at 2.05 Å, 2 Ca at 2.32–2.40 Å
d) P-1, 79.7 Å³ per formula unit, relative energy 406.5 kJ/mol
   Ca: 7 O at 2.27–3.11 Å
   Sn: 4 O at 2.03–2.65 Å
   O: 1 O at 1.50 Å, 1 Sn at 2.23 Å, 2 Ca at 2.34–2.39 Å
   O: 3 Sn at 2.03–2.65 Å, 1 Ca at 2.27 Å
   O: 1 O at 1.50 Å, 4 Ca at 2.33–3.11 Å

Crystal structures of CaSnO6 (±1.2 kcal/mol)

a) Fm-3m, 169.7 Å³ per formula unit, relative energy 145.7 kcal/mol; a = 8.788 Å
   Ca: 6 O at 2.35 Å
   Sn: 6 O at 2.04 Å
   O: 1 Sn at 2.04 Å, 1 Ca at 2.35 Å

b) Pn-3, 95.7 Å³ per formula unit, relative energy 40.0 kcal/mol; a = 7.260 Å
   Ca: 12 O at 2.26–3.12 Å
   Sn: 6 O at 2.11 Å
   O: 1 O at 1.47 Å, 1 Sn at 2.11 Å, 2 Ca at 2.26–3.12 Å

c) P1, 119.3 Å³ per formula unit, relative energy 0.0 kcal/mol; a = 7.087 Å, b = 7.549 Å, c = 9.309 Å, α = 75.0 °, β = 83.7 °, γ = 85.1 °
   Ca: 6 to 8 O at 2.15–3.07 Å
   Sn: 5 to 9 O at 1.88–2.90 Å
   O: 0 to 3 Sn at 1.88–2.90 Å, 0 to 2 Ca at 2.15–3.07 Å, 0 to 2 O at 1.20–1.57 Å

Crystal structures of CaSnP2O7 (±1.7 kcal/mol)

1) P-1, 142.1 Å³ per formula unit, relative energy 0.0 kcal/mol; a = 6.479 Å, b = 6.878 Å, c = 6.952 Å, α = 87.3 °, β = 66.6 °, γ = 88.6 °
   Ca: 7 O at 2.32–2.56 Å
   Sn: 5 O at 2.18–2.75 Å
   P: 4 O at 1.49–1.62 Å
   O: 1 to 2 P at 1.49–1.62 Å, 0 to 1 Sn at 2.18–2.75 Å, 0 to 2 Ca at 2.32–2.56 Å
2) P2_1/c, 153.0 Å³ per formula unit, relative energy 8.9 kcal/mol; a = 7.166 Å, b = 10.066 Å, c = 8.994 Å, β = 109.4 °
   Ca: 6 O at 2.28–2.48 Å
   Sn: 5 O at 2.14–2.70 Å
   P: 4 O at 1.50–1.61 Å
   O: 1 to 2 P at 1.50–1.61 Å, 0 to 2 Ca at 2.28–2.48 Å, 0 to 1 Sn at 2.14–2.70 Å

Crystal structures of CaSnS3 (±0.8 kcal/mol)

1) Ima2, 113.0 Å³ per formula unit, energy above the lowest 15.1 kcal/mol; a = 9.593 Å, b = 6.815 Å, c = 6.916 Å
   Ca: 6 S at 2.81–2.98 Å
   Sn: 6 S at 2.49–2.59 Å
   S: 2 Sn at 2.49–2.59 Å, 2 Ca at 2.81–2.98 Å

2) P-1, 117.2 Å³ per formula unit, energy above the lowest 14.0 kcal/mol; a = 6.354 Å, b = 6.409 Å, c = 6.702 Å, α = 90.0 °, β = 63.3 °, γ = 75.7 °
   Ca: 7 S at 2.84–3.49 Å
   Sn: 6 S at 2.47–2.73 Å
   S: 2 Sn at 2.47–2.73 Å, 2 to 3 Ca at 2.84–3.49 Å

3) Pmc2_1, 115.1 Å³ per formula unit, energy above the lowest 9.0 kcal/mol; a = 9.299 Å, b = 7.194 Å, c = 6.883 Å
   Ca: 6 to 8 S at 2.73–3.14 Å
   Sn: 5 S at 2.39–2.56 Å
   S: 1 to 2 Sn at 2.39–2.56 Å, 2 to 3 Ca at 2.73–3.14 Å

4) P4_1, 132.2 Å³ per formula unit, energy above the lowest 17.0 kcal/mol; a = 14.170 Å, c = 13.169 Å
   Ca: 6 to 7 S at 2.70–3.48 Å
   Sn: 4 to 5 S at 2.34–2.69 Å
   S: 1 to 2 Sn at 2.34–2.69 Å, 1 to 3 Ca at 2.70–3.48 Å

5) P2_1/c, 129.6 Å³ per formula unit, energy above the lowest 4.5 kcal/mol; a = 7.208 Å, b = 10.058 Å, c = 7.250 Å, β = 99.6 °
   Ca: 6 S at 2.80–3.05 Å
   Sn: 4 S at 2.32–2.42 Å
   S: 1 to 2 Sn at 2.32–2.42 Å, 1 to 3 Ca at 2.80–3.05 Å

6) Pnma, 105.2 Å³ per formula unit, energy above the lowest 0.0 kcal/mol; a = 8.211 Å, b = 3.773 Å, c = 13.589 Å
   Ca: 9 S at 2.93–3.55 Å
   Sn: 6 S at 2.44–2.58 Å
   S: 1 to 3 Sn at 2.44–2.58 Å, 2 to 4 Ca at 2.93–3.55 Å

Crystal structures of CaSnSi2O6 (±6 kJ/mol)

a) C2/c, 128.7 Å³ per formula unit, relative energy 0.0 kJ/mol
   Ca: 6 O at 2.26–2.46 Å
   Si: 4 O at 1.60–1.65 Å
   Sn: 4 O at 2.20–2.38 Å
   O: 1 to 2 Si at 1.60–1.65 Å, 0 to 1 Sn at 2.20–2.38 Å, 0 to 2 Ca at 2.26–2.46 Å
b) Pbca, 129.4 Å³ per formula unit, relative energy 3.9 kJ/mol
   Ca: 6 O at 2.26–2.47 Å
   Si: 4 O at 1.60–1.65 Å
   Sn: 5 O at 2.20–2.93 Å
   O: 1 to 2 Si at 1.60–1.65 Å, 0 to 2 Ca at 2.26–2.47 Å, 0 to 1 Sn at 2.20–2.93 Å